Relaxed crystal structures (computed, ±0.05 eV per atom)

### SmCuPb
Space group P6_3mc (No. 186), 6 atoms in the conventional cell
Cell: a = 4.574 Å, c = 7.456 Å
Sm ×2 at 0.0000 0.0000 0.4977
Cu ×2 at 0.3333 0.6667 0.8075
Pb ×2 at 0.6667 0.3333 0.7258
Volume 67.5 Å³ per formula unit, formation energy -1.79 eV per formula unit
Same arrangement of atoms: NdZnIn, HoCuSn, HoAgSn, LuCuSn

### SmCuPb
Space group P6_3/mmc (No. 194), 6 atoms in the conventional cell
Cell: a = 4.543 Å, c = 7.662 Å
Sm ×2 at 0.0000 0.0000 0.0000
Cu ×2 at 0.6667 0.3333 0.7500
Pb ×2 at 0.6667 0.3333 0.2500
Volume 68.5 Å³ per formula unit, formation energy -1.72 eV per formula unit
Same arrangement of atoms: PrPdAs, SmPdSb, NdPdSb, TbCuSi

### TbCuPb
Space group P6_3mc (No. 186), 6 atoms in the conventional cell
Cell: a = 4.545 Å, c = 7.297 Å
Tb ×2 at 0.0000 0.0000 0.5003
Cu ×2 at 0.3333 0.6667 0.8169
Pb ×2 at 0.6667 0.3333 0.7287
Volume 65.3 Å³ per formula unit, formation energy -1.75 eV per formula unit
Same arrangement of atoms: TmAuGe, EuHgPb, YbAlGa, LuAuGe

### Tb5CuPb3
Space group P6_3/mcm (No. 193), 18 atoms in the conventional cell
Cell: a = 9.128 Å, c = 6.552 Å
Tb ×6 at 0.0000 0.7404 0.7500
Tb ×4 at 0.6667 0.3333 0.5000
Cu ×2 at 0.0000 0.0000 0.5000
Pb ×6 at 0.0000 0.3865 0.7500
Volume 236.4 Å³ per formula unit, formation energy -6.13 eV per formula unit
Same arrangement of atoms: La5AgPb3, Zr5AlSn3, La5FePb3, La5CrPb3

### Y4Cu19Pb
Space group R3m (No. 160), 72 atoms in the conventional cell
Cell: a = 4.990 Å, c = 49.176 Å
Y ×3 at 0.3333 0.6667 0.1670
Y ×3 at 0.6667 0.3333 0.0867
Y ×3 at 0.6667 0.3333 0.3296
Y ×3 at 0.0000 0.0000 0.2490
Cu ×3 at 0.6667 0.3333 0.2698
Cu ×3 at 0.0000 0.0000 0.1873
Cu ×3 at 0.3333 0.6667 0.1047
Cu ×9 at 0.1664 0.3328 0.2995
Cu ×9 at 0.5019 0.0039 0.2182
Cu ×9 at 0.8358 0.6715 0.1366
Cu ×9 at 0.1681 0.3362 0.0540
Cu ×3 at 0.3333 0.6667 0.2594
Cu ×3 at 0.6667 0.3333 0.1777
Cu ×3 at 0.0000 0.0000 0.0957
Cu ×3 at 0.3333 0.6667 0.0099
Pb ×3 at 0.6667 0.3333 0.0217
Volume 353.5 Å³ per formula unit, formation energy -4.43 eV per formula unit

### YCuPb
Space group P6_3mc (No. 186), 6 atoms in the conventional cell
Cell: a = 4.533 Å, c = 7.270 Å
Y ×2 at 0.0000 0.0000 0.5019
Cu ×2 at 0.3333 0.6667 0.8201
Pb ×2 at 0.6667 0.3333 0.7299
Volume 64.7 Å³ per formula unit, formation energy -1.77 eV per formula unit
Same arrangement of atoms: NdCuSn, CeZnIn, DyAuGe, GdZnTl

### Zr5CuPb3
Space group P6_3/mcm (No. 193), 18 atoms in the conventional cell
Cell: a = 8.653 Å, c = 5.882 Å
Zr ×4 at 0.3333 0.6667 0.0000
Zr ×6 at 0.7380 0.0000 0.7500
Cu ×2 at 0.0000 0.0000 0.0000
Pb ×6 at 0.3853 0.0000 0.7500
Volume 190.7 Å³ per formula unit, formation energy -4.03 eV per formula unit
Same arrangement of atoms: Zr5InPb3, Zr5SnPb3

### PdCu3
Space group Pm-3m (No. 221), 4 atoms in the conventional cell
Cell: a = 3.673 Å
Cu ×3 at 0.0000 0.5000 0.5000
Pd ×1 at 0.0000 0.0000 0.0000
Volume 49.5 Å³ per formula unit, formation energy -0.50 eV per formula unit
Same arrangement of atoms: Ag3Cd, MgHg3, V3Au, PmGd3